## Relaxed crystal structure (computed, ±0.05 eV per atom)

### DyNi4Au
Space group F-43m (No. 216), 24 atoms in the conventional cell
Cell: a = 6.917 Å
Dy ×4 at 0.0000 0.5000 0.5000; neighbours 12 Ni at 2.87 Å, 4 Au at 2.99 Å
Ni ×16 at 0.1242 0.3758 0.1242; neighbours 6 Ni at 2.43–2.46 Å, 3 Au at 2.87 Å, 3 Dy at 2.87 Å
Au ×4 at 0.2500 0.2500 0.7500; neighbours 12 Ni at 2.87 Å, 4 Dy at 2.99 Å
Volume 82.7 Å³ per formula unit, formation energy -2.37 eV per formula unit
Same arrangement of atoms: Be4MnAl, ErMnNi4, SmNi4Cd, HfTiMo4